# Crystal structures of ThCoAl (computed, from a machine-learned potential, ±1.9 kJ/mol)

a) P-62m, 57.1 Å³ per formula unit, energy above the lowest 0.0 kJ/mol; a = 7.031 Å, c = 4.002 Å
   Th (0.580, 0.000, 0.500): 6 Co at 2.90–4.08 Å, 6 Al at 3.18–3.25 Å, 8 Th at 3.65–5.12 Å
   Al (0.227, 0.000, 0.000): 4 Co at 2.56–2.79 Å, 2 Al at 2.77 Å, 6 Th at 3.18–3.25 Å
   Co (0.333, 0.667, 0.000): 3 Al at 2.79 Å, 6 Th at 2.90 Å
   Co (0.000, 0.000, 0.500): 6 Al at 2.56 Å, 6 Th at 2.95–4.08 Å
b) Amm2, 60.9 Å³ per formula unit, energy above the lowest 123.6 kJ/mol; a = 3.350 Å, b = 10.030 Å, c = 10.869 Å
   Th (0.500, 0.684, 0.963): 6 Co at 2.68–3.34 Å, 3 Al at 3.05–3.34 Å, 7 Th at 3.35–4.99 Å
   Th (0.000, 0.500, 0.469): 6 Al at 3.18 Å, 4 Co at 3.26–4.17 Å, 6 Th at 3.35–3.59 Å
   Al (0.500, 0.500, 0.219): 6 Co at 2.45–2.57 Å, 4 Th at 3.20–3.34 Å
   Al (0.500, 0.632, 0.687): 2 Co at 2.46 Å, 1 Al at 2.64 Å, 4 Th at 3.05–3.18 Å
   Co (0.000, 0.500, 0.054): 2 Al at 2.45 Å, 4 Th at 2.68 Å, 4 Co at 2.72–3.35 Å
   Co (0.000, 0.305, 0.229): 4 Al at 2.46–2.57 Å, 3 Co at 2.72–3.35 Å, 6 Th at 3.26–4.17 Å

---

# Crystal structures of ThNi3Al2 (±4 kJ/mol)

A) P6/mmm, 93.0 Å³ per formula unit, relative energy 33.7 kJ/mol; a = 5.317 Å, c = 3.799 Å
   Th (0.000, 0.000, 0.000): 6 Al at 3.07 Å, 12 Ni at 3.27 Å, 2 Th at 3.80 Å
   Al (0.333, 0.667, 0.000): 6 Ni at 2.44 Å, 3 Th at 3.07 Å
   Ni (0.500, 0.000, 0.500): 4 Al at 2.44 Å, 4 Ni at 2.66 Å, 4 Th at 3.27 Å
B) Cmmm, 92.8 Å³ per formula unit, relative energy 0.0 kJ/mol; a = 5.190 Å, b = 8.692 Å, c = 4.116 Å
   Th (0.000, 0.000, 0.500): 10 Ni at 2.88–3.31 Å, 8 Al at 3.26 Å, 6 Th at 4.12–5.06 Å
   Al (0.250, 0.750, 0.000): 6 Ni at 2.53 Å, 2 Al at 2.60 Å, 4 Th at 3.26 Å
   Ni (0.500, 0.831, 0.500): 5 Ni at 2.53–2.95 Å, 4 Al at 2.53 Å, 3 Th at 2.88–2.98 Å
   Ni (0.500, 0.000, 0.000): 4 Ni at 2.53 Å, 4 Al at 2.53 Å, 4 Th at 3.31 Å

---

# Crystal structures of Mg16ThAl12 (±7 meV/atom)

1) I-43m, 584.4 Å³ per formula unit, energy above the lowest 0 meV/atom
   Th: 12 Al at 3.23 Å, 4 Mg at 3.33 Å
   Mg: 6 to 8 Mg at 3.01–3.49 Å, 5 to 6 Al at 2.83–3.20 Å, 0 to 1 Th at 3.33 Å
   Al: 3 Al at 2.71–2.80 Å, 7 Mg at 2.83–3.20 Å, 1 Th at 3.23 Å
2) R3m, 587.0 Å³ per formula unit, energy above the lowest 10 meV/atom
   Th: 7 Mg at 3.15–3.57 Å, 9 Al at 3.23–3.25 Å
   Mg: 3 to 7 Mg at 3.05–3.39 Å, 4 to 12 Al at 2.78–3.24 Å, 0 to 1 Th at 3.15–3.57 Å
   Al: 3 Al at 2.66–2.82 Å, 6 to 8 Mg at 2.78–3.24 Å, 0 to 1 Th at 3.23–3.25 Å